Crystal structure (calculated, from a machine-learned potential, ±0.03 eV/atom)

Hg3ZrSe2Br6
Space group P2_1/c (No. 14), 24 atoms in the conventional cell
Cell: a = 6.906 Å, b = 7.515 Å, c = 13.447 Å, β = 92.46 °
Zr ×2; neighbours 6 Br at 2.60 Å
Hg ×4; neighbours 2 Se at 2.50 Å, 4 Br at 3.18–3.44 Å
Hg ×2; neighbours 2 Se at 2.53 Å, 4 Br at 3.06–3.10 Å
Se ×4; neighbours 3 Hg at 2.50–2.53 Å
Br ×4; neighbours 1 Zr at 2.60 Å, 2 Hg at 3.10–3.44 Å
Br ×4; neighbours 1 Zr at 2.61 Å, 2 Hg at 3.25–3.34 Å
Br ×4; neighbours 1 Zr at 2.62 Å, 2 Hg at 3.06–3.18 Å
Volume 348.6 Å³ per formula unit, formation energy -0.919 eV/atom